# Crystal structures (computed, machine-learned potential, ±0.05 eV/atom)

BaNbPTeO8
Space group Pbca (No. 61), 96 atoms in the conventional cell
Cell: a = 6.696 Å, b = 7.537 Å, c = 27.287 Å
Ba ×8 at 0.9691 0.8592 0.3012
Nb ×8 at 0.2356 0.0816 0.9355
Te ×8 at 0.2896 0.1389 0.0729
P ×8 at 0.0358 0.3225 0.3228
O ×8 at 0.9721 0.5472 0.9166
O ×8 at 0.8229 0.3489 0.5682
O ×8 at 0.1909 0.3890 0.3609
O ×8 at 0.1497 0.2100 0.2856
O ×8 at 0.9565 0.1663 0.9402
O ×8 at 0.7153 0.9083 0.9965
O ×8 at 0.8735 0.2068 0.3482
O ×8 at 0.9313 0.0239 0.7973
Volume 172.1 Å³ per formula unit, formation energy -2.567 eV/atom

Ag2C4NI3
Space group P1 (No. 1), 40 atoms in the conventional cell
Cell: a = 7.031 Å, b = 9.930 Å, c = 15.554 Å, α = 90.98 °, β = 99.92 °, γ = 93.61 °
Ag ×1 at 0.4545 0.6298 0.6419
Ag ×1 at 0.7188 0.9637 0.1021
Ag ×1 at 0.9167 0.4111 0.3770
Ag ×1 at 0.4977 0.0314 0.9129
Ag ×1 at 0.3237 0.5437 0.4004
Ag ×1 at 0.0914 0.0494 0.8919
Ag ×1 at 0.7975 0.5365 0.5977
Ag ×1 at 0.3320 0.9051 0.1703
C ×1 at 0.1712 0.1456 0.4736
C ×1 at 0.3420 0.3479 0.9487
C ×1 at 0.7070 0.8620 0.5381
C ×1 at 0.8259 0.6492 0.0329
C ×1 at 0.1392 0.9828 0.2530
C ×1 at 0.3907 0.4788 0.7306
C ×1 at 0.9533 0.9751 0.7642
C ×1 at 0.8820 0.5191 0.2607
C ×1 at 0.1269 0.1227 0.3869
C ×1 at 0.3135 0.2244 0.9000
C ×1 at 0.7810 0.8680 0.6237
C ×1 at 0.8421 0.6408 0.1200
C ×1 at 0.6781 0.7485 0.5901
C ×1 at 0.8005 0.7644 0.0837
C ×1 at 0.0826 0.2455 0.4197
C ×1 at 0.3442 0.3487 0.8625
I ×1 at 0.8627 0.3679 0.7362
I ×1 at 0.6141 0.1230 0.2308
I ×1 at 0.4004 0.6465 0.2467
I ×1 at 0.4243 0.8671 0.7577
I ×1 at 0.5921 0.3606 0.4586
I ×1 at 0.8395 0.1653 0.9895
I ×1 at 0.1082 0.6553 0.5134
I ×1 at 0.2703 0.8365 0.9959
I ×1 at 0.2789 0.0671 0.5917
I ×1 at 0.3600 0.4441 0.0671
I ×1 at 0.6650 0.9511 0.4193
I ×1 at 0.8311 0.5578 0.9137
N ×1 at 0.1257 0.0439 0.3167
N ×1 at 0.3666 0.4170 0.7916
N ×1 at 0.8789 0.9313 0.6954
N ×1 at 0.8696 0.5709 0.1932
Volume 266.8 Å³ per formula unit, formation energy 0.631 eV/atom

LiMnH6O7
Space group P6_3mc (No. 186), 30 atoms in the conventional cell
Cell: a = 7.685 Å, c = 5.323 Å
Li ×2 at 0.0000 0.0000 0.2210
Mn ×2 at 0.6667 0.3333 0.4942
H ×12 at 0.9343 0.2655 0.9618
O ×6 at 0.7571 0.8785 0.4713
O ×6 at 0.1036 0.5518 0.8952
O ×2 at 0.3333 0.6667 0.2960
Volume 136.1 Å³ per formula unit, formation energy -1.243 eV/atom

# NbTeCl9 polymorphs (±7 kJ/mol)

a) P-1, 292.6 Å³ per formula unit, energy above the lowest 0.0 kJ/mol
   Nb: 6 Cl at 2.27–2.46 Å
   Te: 4 Cl at 2.29–2.87 Å
   Cl: 0 to 1 Te at 2.29–2.87 Å, 0 to 1 Nb at 2.27–2.46 Å
b) C2/c, 300.4 Å³ per formula unit, energy above the lowest 3.3 kJ/mol
   Nb: 6 Cl at 2.27–2.48 Å
   Te: 5 Cl at 2.29–2.87 Å
   Cl: 0 to 1 Nb at 2.27–2.48 Å, 0 to 1 Te at 2.29–2.87 Å

# Crystal structures (±0.7 kcal/mol per atom)

### LiNbTe3O12
Space group P2 (No. 3), 17 atoms in the conventional cell
Cell: a = 4.802 Å, b = 8.517 Å, c = 5.115 Å, β = 90.10 °
Li ×1 at 0.0000 0.7267 0.0000; neighbours 6 O at 2.06–2.18 Å
Nb ×1 at 0.0000 0.1086 0.0000; neighbours 6 O at 1.91–2.11 Å
Te ×1 at 0.5000 0.4168 0.0000; neighbours 6 O at 1.86–1.98 Å
Te ×1 at 0.0000 0.9192 0.5000; neighbours 6 O at 1.87–1.99 Å
Te ×1 at 0.5000 0.6053 0.5000; neighbours 6 O at 1.90–1.95 Å
O ×2 at 0.2576 0.2628 0.8764; neighbours 1 Te at 1.86 Å, 1 Nb at 1.91 Å
O ×2 at 0.2839 0.5821 0.8184; neighbours 2 Te at 1.94–1.98 Å, 1 Li at 2.06 Å
O ×2 at 0.1999 0.9185 0.8137; neighbours 1 Te at 1.87 Å, 1 Nb at 2.11 Å, 1 Li at 2.12 Å
O ×2 at 0.7102 0.4429 0.6845; neighbours 2 Te at 1.92–1.95 Å
O ×2 at 0.7847 0.0721 0.6818; neighbours 1 Te at 1.91 Å, 1 Nb at 1.95 Å
O ×2 at 0.7567 0.7515 0.6428; neighbours 2 Te at 1.90–1.99 Å, 1 Li at 2.18 Å
Volume 209.2 Å³ per formula unit, formation energy −586 kcal/mol

### Li3Nb3TeO12
Space group P1 (No. 1), 19 atoms in the conventional cell
Cell: a = 5.093 Å, b = 5.391 Å, c = 7.479 Å, α = 85.26 °, β = 89.75 °, γ = 89.89 °
Li ×1 at 0.5014 0.9874 0.2463; neighbours 6 O at 1.98–2.29 Å
Li ×1 at 0.0019 0.4858 0.7432; neighbours 6 O at 1.96–2.36 Å
Li ×1 at 0.9990 0.5004 0.2520; neighbours 6 O at 2.02–2.22 Å
Nb ×1 at 0.4911 0.4199 0.9691; neighbours 6 O at 1.82–2.09 Å
Nb ×1 at 0.5043 0.4347 0.4766; neighbours 6 O at 1.84–2.19 Å
Nb ×1 at 0.0027 0.9370 0.4664; neighbours 6 O at 1.83–2.16 Å
Te ×1 at 0.9994 0.9194 0.9582; neighbours 6 O at 1.89–1.94 Å
O ×1 at 0.1843 0.2146 0.8867; neighbours 1 Te at 1.89 Å, 1 Li at 1.97 Å, 1 Nb at 2.04 Å
O ×1 at 0.3175 0.0908 0.4929; neighbours 2 Nb at 1.83–2.08 Å, 1 Li at 2.18 Å
O ×1 at 0.3780 0.3962 0.2013; neighbours 2 Nb at 1.82–2.19 Å, 2 Li at 2.05–2.29 Å
O ×1 at 0.6931 0.7145 0.3827; neighbours 2 Nb at 1.88–2.11 Å, 2 Li at 1.98–2.21 Å
O ×1 at 0.1735 0.5838 0.5075; neighbours 2 Nb at 1.89–2.09 Å, 2 Li at 2.00–2.19 Å
O ×1 at 0.1293 0.8912 0.1957; neighbours 1 Te at 1.89 Å, 2 Li at 2.01–2.22 Å, 1 Nb at 2.16 Å
O ×1 at 0.8160 0.6069 0.0118; neighbours 1 Te at 1.94 Å, 1 Nb at 1.98 Å, 2 Li at 2.07–2.36 Å
O ×1 at 0.2874 0.7089 0.8905; neighbours 1 Nb at 1.92 Å, 1 Te at 1.94 Å, 1 Li at 2.24 Å
O ×1 at 0.8895 0.9015 0.7130; neighbours 1 Nb at 1.92 Å, 1 Te at 1.93 Å, 1 Li at 2.31 Å
O ×1 at 0.6954 0.0951 0.0203; neighbours 1 Te at 1.89 Å, 1 Li at 2.00 Å, 1 Nb at 2.04 Å
O ×1 at 0.6314 0.4096 0.7071; neighbours 2 Nb at 1.84–2.09 Å, 1 Li at 1.96 Å
O ×1 at 0.8049 0.2157 0.3853; neighbours 2 Nb at 1.87–2.08 Å, 2 Li at 2.02–2.28 Å
Volume 204.7 Å³ per formula unit, formation energy −1060 kcal/mol

### LiNbWTe2O12
Space group P1 (No. 1), 17 atoms in the conventional cell
Cell: a = 5.052 Å, b = 5.285 Å, c = 7.321 Å, α = 86.16 °, β = 89.77 °, γ = 89.89 °
Li ×1 at 0.9989 0.4298 0.7168; neighbours 6 O at 1.94–2.29 Å
Nb ×1 at 0.5028 0.4998 0.4850; neighbours 6 O at 1.89–2.07 Å
Te ×1 at 0.4952 0.4914 0.9924; neighbours 6 O at 1.86–1.95 Å
Te ×1 at 0.0029 0.9943 0.5007; neighbours 6 O at 1.87–1.93 Å
W ×1 at 0.9952 0.9851 0.0059; neighbours 6 O at 1.84–2.01 Å
O ×1 at 0.6969 0.8135 0.4450; neighbours 1 Te at 1.88 Å, 1 Nb at 1.93 Å
O ×1 at 0.8965 0.0116 0.7536; neighbours 1 W at 1.91 Å, 1 Te at 1.93 Å, 1 Li at 2.27 Å
O ×1 at 0.7006 0.1957 0.0549; neighbours 1 W at 1.90 Å, 1 Te at 1.91 Å
O ×1 at 0.8163 0.3035 0.4535; neighbours 1 Te at 1.90 Å, 1 Nb at 1.91 Å, 1 Li at 2.28 Å
O ×1 at 0.1913 0.3084 0.9360; neighbours 1 Te at 1.88 Å, 1 Li at 1.95 Å, 1 W at 2.01 Å
O ×1 at 0.6260 0.5032 0.7545; neighbours 1 Te at 1.86 Å, 1 Li at 1.94 Å, 1 Nb at 2.07 Å
O ×1 at 0.3909 0.4973 0.2390; neighbours 1 Te at 1.88 Å, 1 Nb at 1.89 Å
O ×1 at 0.7986 0.6961 0.0539; neighbours 1 W at 1.84 Å, 1 Te at 1.95 Å
O ×1 at 0.1814 0.6900 0.5635; neighbours 1 Te at 1.87 Å, 1 Li at 1.95 Å, 1 Nb at 2.01 Å
O ×1 at 0.3008 0.8022 0.9460; neighbours 1 W at 1.89 Å, 1 Te at 1.92 Å
O ×1 at 0.1117 0.9958 0.2487; neighbours 1 W at 1.88 Å, 1 Te at 1.92 Å
O ×1 at 0.2940 0.1968 0.5578; neighbours 1 Te at 1.89 Å, 1 Nb at 1.96 Å, 1 Li at 2.29 Å
Volume 195.0 Å³ per formula unit, formation energy −704 kcal/mol

### Li4ZrNbTe2O12
Space group P1 (No. 1), 20 atoms in the conventional cell
Cell: a = 5.143 Å, b = 5.483 Å, c = 7.505 Å, α = 84.92 °, β = 89.95 °, γ = 89.89 °
Li ×1 at 0.5025 0.9397 0.2191; neighbours 6 O at 1.95–2.41 Å
Li ×1 at 0.4954 0.9186 0.7099; neighbours 6 O at 1.96–2.33 Å
Li ×1 at 0.0006 0.4354 0.7201; neighbours 6 O at 1.97–2.42 Å
Li ×1 at 0.0008 0.4212 0.2105; neighbours 6 O at 1.97–2.32 Å
Zr ×1 at 0.9993 0.9917 0.9966; neighbours 6 O at 2.01–2.14 Å
Nb ×1 at 0.4983 0.4899 0.4954; neighbours 6 O at 1.89–2.10 Å
Te ×1 at 0.4985 0.4999 0.9997; neighbours 6 O at 1.89–1.97 Å
Te ×1 at 0.0009 0.9910 0.4995; neighbours 6 O at 1.94–2.14 Å
O ×1 at 0.1818 0.3394 0.4415; neighbours 1 Nb at 1.89 Å, 2 Li at 1.98–2.39 Å, 1 Te at 2.14 Å
O ×1 at 0.3711 0.5193 0.7590; neighbours 1 Te at 1.92 Å, 2 Li at 1.99–2.28 Å, 1 Nb at 2.10 Å
O ×1 at 0.3297 0.8288 0.4460; neighbours 1 Te at 1.97 Å, 2 Li at 1.97–2.25 Å, 1 Nb at 2.05 Å
O ×1 at 0.1349 0.0237 0.7440; neighbours 2 Li at 1.96–2.35 Å, 1 Te at 1.98 Å, 1 Zr at 2.01 Å
O ×1 at 0.2056 0.6801 0.0764; neighbours 1 Te at 1.92 Å, 2 Li at 1.97–2.41 Å, 1 Zr at 2.05 Å
O ×1 at 0.6612 0.8108 0.9439; neighbours 1 Te at 1.91 Å, 2 Li at 1.99–2.38 Å, 1 Zr at 2.06 Å
O ×1 at 0.3179 0.2085 0.0747; neighbours 1 Te at 1.89 Å, 2 Li at 1.99–2.29 Å, 1 Zr at 2.14 Å
O ×1 at 0.8675 0.0189 0.2553; neighbours 1 Te at 1.95 Å, 2 Li at 1.95–2.31 Å, 1 Zr at 2.07 Å
O ×1 at 0.8080 0.3368 0.9443; neighbours 1 Te at 1.89 Å, 2 Li at 1.99–2.32 Å, 1 Zr at 2.14 Å
O ×1 at 0.6299 0.5143 0.2453; neighbours 1 Te at 1.97 Å, 1 Nb at 1.99 Å, 2 Li at 2.00–2.41 Å
O ×1 at 0.6848 0.1956 0.5734; neighbours 1 Nb at 1.92 Å, 2 Li at 2.01–2.42 Å, 1 Te at 2.08 Å
O ×1 at 0.8114 0.6941 0.5742; neighbours 1 Te at 1.94 Å, 2 Li at 1.97–2.33 Å, 1 Nb at 2.08 Å
Volume 210.8 Å³ per formula unit, formation energy −1016 kcal/mol

# NiTeO3 polymorphs (±7 meV/atom)

1) Pnma, 57.3 Å³ per formula unit, relative energy 0 meV/atom
   Ni: 6 O at 2.06–2.19 Å
   Te: 3 O at 1.90–1.93 Å
   O: 1 Te at 1.90–1.93 Å, 2 Ni at 2.06–2.19 Å

2) P1, 63.7 Å³ per formula unit, relative energy 33 meV/atom
   Ni: 6 O at 1.99–2.22 Å
   Te: 3 O at 1.89–1.94 Å
   O: 1 Te at 1.89–1.94 Å, 2 Ni at 1.99–2.22 Å

# Lowest-energy products of mixtures of solids, 0 K

NiTe + CdTe: no products of lower energy found

AcBr3 + Hg: no products of lower energy found

# Crystal structure (±0.03 eV per atom)

Cu2NiTeO6
Space group I2_12_12_1 (No. 24), 80 atoms in the conventional cell
Cell: a = 9.463 Å, b = 9.478 Å, c = 9.543 Å
Cu ×4 at 0.5000 0.7500 0.5288; neighbours 6 O at 1.95–2.37 Å
Cu ×4 at 0.7500 0.9698 0.5000; neighbours 6 O at 1.92–2.33 Å
Cu ×4 at 0.0305 0.0000 0.2500; neighbours 6 O at 1.95–2.34 Å
Cu ×4 at 0.0000 0.7500 0.9693; neighbours 6 O at 1.92–2.37 Å
Ni ×4 at 0.7500 0.5419 0.0000; neighbours 6 O at 2.00–2.23 Å
Ni ×4 at 0.4600 0.5000 0.2500; neighbours 6 O at 2.00–2.22 Å
Te ×8 at 0.2518 0.7509 0.7506; neighbours 6 O at 1.91–1.95 Å
O ×8 at 0.6250 0.8316 0.3884; neighbours 2 Cu at 1.95–2.06 Å, 1 Te at 1.95 Å, 1 Ni at 2.22 Å
O ×8 at 0.6749 0.3955 0.8678; neighbours 1 Te at 1.91 Å, 1 Ni at 2.01 Å, 2 Cu at 2.03–2.37 Å
O ×8 at 0.1090 0.8724 0.8338; neighbours 1 Te at 1.94 Å, 1 Cu at 2.02 Å, 2 Ni at 2.02–2.23 Å
O ×8 at 0.8729 0.6757 0.1073; neighbours 1 Te at 1.91 Å, 2 Cu at 1.92–2.34 Å, 1 Ni at 2.00 Å
O ×8 at 0.8220 0.1061 0.6307; neighbours 1 Te at 1.91 Å, 2 Cu at 1.92–2.37 Å, 1 Ni at 2.00 Å
O ×8 at 0.3949 0.6314 0.6694; neighbours 1 Te at 1.93 Å, 3 Cu at 1.95–2.33 Å
Volume 107.0 Å³ per formula unit, formation energy -10.63 eV per formula unit

# Lowest-energy products of mixtures of solids, 0 K

NiTe + Eu ⟶ Ni + EuTe   -331 ± 11 kJ/mol
PuF4 + SrF2: no products of lower energy found
Nd2Se3 + Hg: no products of lower energy found
SnI4 + RbI: no products of lower energy found
3 Al2O3 + 8 Sc ⟶ 2 ScAl3 + 3 Sc2O3   -1070 ± 40 kJ/mol
CdO + Re2O7: no products of lower energy found
EuSe + Li2Se: no products of lower energy found
PbS2 + 2 Cu ⟶ Cu2S + PbS   -87 ± 16 kJ/mol
2 LaI3 + 3 Sr ⟶ 2 La + 3 SrI2   -357 ± 20 kJ/mol
Ho2Te3 + 15 PtTe ⟶ 2 HoPt3 + 9 PtTe2   -128 ± 100 kJ/mol

# CoNiTe4 polymorphs (±7 meV/atom)

1) C2/m, 133.1 Å³ per formula unit, energy above the lowest 2 meV/atom; a = 12.458 Å, b = 3.810 Å, c = 6.612 Å, β = 122.0 °
   Co (0.000, 0.000, 0.000): 6 Te at 2.54 Å
   Ni (0.500, 0.000, 0.500): 6 Te at 2.57 Å
   Te (0.377, 0.500, 0.206): 1 Co at 2.54 Å, 2 Ni at 2.57 Å
   Te (0.377, 0.000, 0.713): 2 Co at 2.55 Å, 1 Ni at 2.58 Å

2) P2/m, 133.2 Å³ per formula unit, energy above the lowest 0 meV/atom; a = 5.287 Å, b = 3.813 Å, c = 6.609 Å, β = 90.3 °
   Co (0.000, 0.000, 0.000): 6 Te at 2.53–2.55 Å
   Ni (0.000, 0.500, 0.500): 6 Te at 2.56–2.60 Å
   Te (0.243, 0.000, 0.331): 1 Co at 2.53 Å, 2 Ni at 2.56 Å
   Te (0.250, 0.500, 0.840): 2 Co at 2.55 Å, 1 Ni at 2.60 Å

3) P2_1/c, 126.1 Å³ per formula unit, energy above the lowest 20 meV/atom; a = 6.327 Å, b = 6.316 Å, c = 6.313 Å, β = 90.6 °
   Co (0.500, 0.000, 0.000): 6 Te at 2.57–2.59 Å
   Ni (0.000, 0.000, 0.500): 6 Te at 2.62–2.65 Å
   Te (0.135, 0.370, 0.371): 1 Co at 2.57 Å, 2 Ni at 2.62 Å, 1 Te at 2.89 Å
   Te (0.372, 0.635, 0.864): 2 Co at 2.59 Å, 1 Ni at 2.65 Å, 1 Te at 2.90 Å